## Relaxed crystal structure (calculated, ±0.03 eV/atom)

### Li5MnO4
Space group Pmmn (No. 59), 20 atoms in the conventional cell, origin choice 2
Cell: a = 6.504 Å, b = 6.625 Å, c = 4.450 Å
Li ×8 at 0.5088 0.0515 0.7518
Li ×2 at 0.2500 0.2500 0.3026
Mn ×2 at 0.7500 0.2500 0.2682
O ×4 at 0.7500 0.0014 0.4715
O ×4 at 0.4969 0.2500 0.0743
Volume 95.9 Å³ per formula unit, formation energy -2.041 eV/atom